# Sr2YTaO6 polymorphs (calculated, machine-learned potential, ±1.5 kcal/mol)

a) P2_1/c, 139.2 Å³ per formula unit, relative energy 0.0 kcal/mol; a = 5.785 Å, b = 5.860 Å, c = 10.030 Å, β = 125.0 °
   Sr (0.242, 0.536, 0.250): 10 O at 2.50–3.33 Å
   Y (0.500, 0.000, 0.500): 6 O at 2.23 Å
   Ta (0.000, 0.500, 0.500): 6 O at 1.99 Å
   O (0.851, 0.275, 0.045): 1 Ta at 2.00 Å, 1 Y at 2.24 Å, 3 Sr at 2.52–2.91 Å
   O (0.767, 0.803, 0.041): 1 Ta at 1.99 Å, 1 Y at 2.23 Å, 3 Sr at 2.53–2.91 Å
   O (0.316, 0.976, 0.235): 1 Ta at 1.99 Å, 1 Y at 2.23 Å, 4 Sr at 2.50–3.33 Å

b) I4/m, 139.5 Å³ per formula unit, relative energy 3.7 kcal/mol; a = 5.770 Å, c = 8.383 Å
   Sr (0.000, 0.500, 0.250): 12 O at 2.60–3.30 Å
   Y (0.500, 0.500, 0.500): 6 O at 2.20–2.22 Å
   Ta (0.500, 0.500, 0.000): 6 O at 1.98 Å
   O (0.500, 0.500, 0.237): 1 Ta at 1.99 Å, 1 Y at 2.20 Å, 4 Sr at 2.89 Å
   O (0.172, 0.702, 0.500): 1 Ta at 1.98 Å, 1 Y at 2.22 Å, 4 Sr at 2.60–3.30 Å

---

# Y3TaO7 polymorphs (±7 meV/atom)

a) C222_1, 144.1 Å³ per formula unit, energy above the lowest 0 meV/atom; a = 7.438 Å, b = 10.449 Å, c = 7.418 Å
   Y: 7 to 8 O at 2.19–2.88 Å
   Ta: 6 O at 1.93–2.01 Å
   O: 0 to 2 Ta at 1.93–2.01 Å, 2 to 4 Y at 2.19–2.88 Å

b) Pc, 146.6 Å³ per formula unit, energy above the lowest 120 meV/atom; a = 7.951 Å, b = 5.562 Å, c = 7.493 Å, β = 117.8 °
   Y: 6 to 8 O at 2.12–3.16 Å
   Ta: 6 O at 1.90–2.25 Å
   O: 0 to 2 Ta at 1.90–2.25 Å, 1 to 4 Y at 2.12–3.16 Å

c) Cmcm, 143.2 Å³ per formula unit, energy above the lowest 1 meV/atom; a = 7.372 Å, b = 10.447 Å, c = 7.440 Å
   Y: 7 to 8 O at 2.19–2.59 Å
   Ta: 6 O at 1.97–1.99 Å
   O: 0 to 2 Ta at 1.97–1.99 Å, 2 to 4 Y at 2.19–2.59 Å

d) P1, 145.4 Å³ per formula unit, energy above the lowest 83 meV/atom; a = 5.343 Å, b = 7.434 Å, c = 8.169 Å, α = 63.8 °, β = 87.2 °, γ = 88.4 °
   Y: 6 to 8 O at 2.08–2.98 Å
   Ta: 6 O at 1.90–2.22 Å
   O: 0 to 2 Ta at 1.90–2.22 Å, 2 to 4 Y at 2.08–2.98 Å

---

# YTa3O9 polymorphs (±2 kcal/mol)

1) P1, 174.6 Å³ per formula unit, relative energy 16.6 kcal/mol
   Y: 10 to 11 O at 2.29–3.20 Å
   Ta: 6 O at 1.87–2.14 Å
   O: 2 Ta at 1.87–2.14 Å, 0 to 3 Y at 2.29–3.20 Å

2) Pnma, 149.4 Å³ per formula unit, relative energy 1.9 kcal/mol
   Y: 9 O at 2.35–2.56 Å
   Ta: 6 to 7 O at 1.92–2.21 Å
   O: 2 to 3 Ta at 1.92–2.21 Å, 0 to 2 Y at 2.35–2.56 Å

3) P2_1, 158.9 Å³ per formula unit, relative energy 0.0 kcal/mol
   Y: 8 O at 2.31–2.48 Å
   Ta: 6 O at 1.83–2.19 Å
   O: 2 Ta at 1.83–2.19 Å, 0 to 2 Y at 2.31–2.48 Å

---

# Relaxed crystal structure (±0.7 kcal/mol per atom)

Na7Y2Ta2Si5PO24
Space group P1 (No. 1), 123 atoms in the conventional cell
Cell: a = 9.072 Å, b = 9.096 Å, c = 22.205 Å, α = 89.82 °, β = 89.43 °, γ = 60.12 °
Na: neighbours 5 to 8 O at 2.18–3.05 Å
Y: neighbours 6 O at 2.11–2.32 Å
Ta: neighbours 6 O at 1.88–2.16 Å
Si: neighbours 4 O at 1.57–1.70 Å
P: neighbours 4 O at 1.49–1.58 Å
O: neighbours 0 to 1 Si at 1.57–1.70 Å, 0 to 1 Y at 2.11–2.32 Å, 0 to 3 Na at 2.18–3.05 Å, 0 to 1 Ta at 1.88–2.16 Å, 0 to 1 P at 1.49–1.58 Å
Volume 529.6 Å³ per formula unit, formation energy -2809 kcal/mol

---

# Zn23Al3Ti9TaO48 polymorphs (±7 meV/atom)

1) P1, 895.0 Å³ per formula unit, relative energy 4 meV/atom; a = 5.902 Å, b = 5.959 Å, c = 29.262 Å, α = 90.7 °, β = 90.0 °, γ = 119.6 °
   Ta: 6 O at 1.96–2.01 Å
   Ti: 6 O at 1.83–2.15 Å
   Al: 6 O at 1.88–2.00 Å
   Zn: 4 to 6 O at 1.92–2.20 Å
   O: 0 to 2 Ti at 1.83–2.15 Å, 1 to 3 Zn at 1.92–2.20 Å, 0 to 1 Ta at 1.96–2.01 Å, 0 to 1 Al at 1.88–2.00 Å
2) P1, 893.6 Å³ per formula unit, relative energy 0 meV/atom; a = 5.934 Å, b = 5.964 Å, c = 29.092 Å, α = 89.3 °, β = 90.0 °, γ = 60.2 °
   Ta: 6 O at 1.92–2.10 Å
   Ti: 6 O at 1.85–2.10 Å
   Al: 6 O at 1.85–2.02 Å
   Zn: 4 to 6 O at 1.91–2.25 Å
   O: 0 to 2 Ti at 1.85–2.10 Å, 1 to 4 Zn at 1.91–2.25 Å, 0 to 1 Ta at 1.92–2.10 Å, 0 to 1 Al at 1.85–2.02 Å

---

# ZnTa2O6 polymorphs (±1.4 kcal/mol)

A) Imm2, 107.5 Å³ per formula unit, energy above the lowest 12.3 kcal/mol; a = 5.604 Å, b = 7.460 Å, c = 5.142 Å
   Ta (0.500, 0.757, 0.739): 6 O at 1.92–2.06 Å
   Zn (0.000, 0.000, 0.709): 5 O at 1.96–2.10 Å
   O (0.771, 0.184, 0.526): 2 Ta at 1.93–2.03 Å, 1 Zn at 2.10 Å
   O (0.000, 0.000, 0.091): 1 Zn at 1.96 Å, 2 Ta at 2.06 Å
   O (0.500, 0.000, 0.859): 2 Ta at 1.92 Å
B) Pbcn, 101.0 Å³ per formula unit, energy above the lowest 0.0 kcal/mol; a = 4.694 Å, b = 17.058 Å, c = 5.046 Å
   Ta (0.000, 0.056, 0.250): 6 O at 1.93–2.07 Å
   Ta (0.500, 0.780, 0.750): 6 O at 1.92–2.04 Å
   Zn (0.500, 0.898, 0.250): 6 O at 1.97–2.33 Å
   O (0.261, 0.210, 0.926): 2 Ta at 1.92–1.99 Å, 1 Zn at 2.33 Å
   O (0.269, 0.129, 0.401): 2 Ta at 1.93–2.04 Å, 1 Zn at 2.12 Å
   O (0.281, 0.535, 0.929): 2 Ta at 1.95–2.07 Å, 1 Zn at 1.97 Å